Crystal structures (computed, ±1.2 kcal/mol per atom)

SmRh2B2C
Space group I4/mmm (No. 139), 12 atoms in the conventional cell
Cell: a = 3.796 Å, c = 10.245 Å
Sm ×2 at 0.0000 0.0000 0.0000
B ×4 at 0.5000 0.5000 0.1456
Rh ×4 at 0.5000 0.0000 0.2500
C ×2 at 0.0000 0.0000 0.5000
Volume 73.8 Å³ per formula unit, formation energy -85 kcal/mol

---

ScAuAl
Space group P-62c (No. 190), 18 atoms in the conventional cell
Cell: a = 7.207 Å, c = 7.205 Å
Sc ×6 at 0.5886 0.9813 0.2500
Al ×6 at 0.7368 0.7368 0.5000
Au ×2 at 0.0000 0.0000 0.2500
Au ×4 at 0.6667 0.3333 0.4745
Volume 54.0 Å³ per formula unit, formation energy -55 kcal/mol

---

Sr2MnGe2O7
Space group P-42_1m (No. 113), 24 atoms in the conventional cell
Cell: a = 8.257 Å, c = 5.297 Å
Sr ×4 at 0.8340 0.3340 0.0057
Mn ×2 at 0.5000 0.5000 0.5000
Ge ×4 at 0.3593 0.8593 0.4426
O ×2 at 0.0000 0.5000 0.6878
O ×4 at 0.3614 0.8614 0.7668
O ×8 at 0.3157 0.4196 0.7170
Volume 180.6 Å³ per formula unit, formation energy -712 kcal/mol

---

LiTi2H3P4O16
Space group P1 (No. 1), 26 atoms in the conventional cell
Cell: a = 4.908 Å, b = 7.372 Å, c = 7.792 Å, α = 89.76 °, β = 88.77 °, γ = 76.81 °
Li ×1 at 0.3950 0.1436 0.8760
Ti ×1 at 0.9874 0.5124 0.9982
Ti ×1 at 0.4967 0.9940 0.4935
P ×1 at 0.1192 0.7458 0.3419
P ×1 at 0.3825 0.7640 0.8440
P ×1 at 0.6102 0.2461 0.1576
P ×1 at 0.8830 0.2514 0.6595
H ×1 at 0.2317 0.5799 0.5691
H ×1 at 0.7426 0.4237 0.4402
H ×1 at 0.9441 0.0241 0.0199
O ×1 at 0.1381 0.1375 0.5655
O ×1 at 0.0604 0.6769 0.1664
O ×1 at 0.1971 0.6225 0.8246
O ×1 at 0.2391 0.5653 0.4448
O ×1 at 0.3505 0.3318 0.0563
O ×1 at 0.5374 0.1898 0.3373
O ×1 at 0.2445 0.9384 0.9372
O ×1 at 0.3331 0.8662 0.3258
O ×1 at 0.6567 0.1402 0.6780
O ×1 at 0.7416 0.0669 0.0532
O ×1 at 0.4729 0.8122 0.6625
O ×1 at 0.6524 0.6591 0.9353
O ×1 at 0.7706 0.4369 0.5620
O ×1 at 0.8073 0.3781 0.1722
O ×1 at 0.9684 0.3129 0.8328
O ×1 at 0.8578 0.8555 0.4316
Volume 274.4 Å³ per formula unit, formation energy -1481 kcal/mol